# Crystal structures (computed, ±0.05 eV per atom)

Hf2NiCu
Space group Fm-3m (No. 225), 16 atoms in the conventional cell
Cell: a = 6.385 Å
Hf ×8; neighbours 4 Ni at 2.76 Å, 4 Cu at 2.76 Å, 6 Hf at 3.19 Å
Cu ×4; neighbours 8 Hf at 2.76 Å, 6 Ni at 3.19 Å
Ni ×4; neighbours 8 Hf at 2.76 Å, 6 Cu at 3.19 Å
Volume 65.1 Å³ per formula unit, formation energy -1.01 eV per formula unit

CeSmFe4
Space group F-43m (No. 216), 24 atoms in the conventional cell
Cell: a = 7.347 Å
Ce ×4; neighbours 12 Fe at 3.05 Å, 4 Sm at 3.18 Å
Sm ×4; neighbours 12 Fe at 3.05 Å, 4 Ce at 3.18 Å
Fe ×16; neighbours 6 Fe at 2.59 Å, 3 Ce at 3.05 Å, 3 Sm at 3.05 Å
Volume 99.1 Å³ per formula unit, formation energy -0.13 eV per formula unit

CaBe3Co2Si3O12
Space group P2_1/c (No. 14), 84 atoms in the conventional cell
Cell: a = 7.996 Å, b = 7.447 Å, c = 15.982 Å, β = 120.00 °
Ca ×4; neighbours 12 O at 2.40–3.09 Å
Be ×4; neighbours 4 O at 1.61–1.64 Å
Be ×4; neighbours 4 O at 1.61–1.65 Å
Be ×4; neighbours 4 O at 1.61–1.66 Å
Co ×4; neighbours 6 O at 2.06–2.38 Å
Co ×4; neighbours 6 O at 2.05–2.29 Å
Si ×4; neighbours 4 O at 1.62 Å
Si ×4; neighbours 4 O at 1.62 Å
Si ×4; neighbours 4 O at 1.62 Å
O ×4; neighbours 1 Si at 1.63 Å, 1 Be at 1.65 Å, 1 Co at 2.05 Å, 1 Ca at 2.99 Å
O ×4; neighbours 1 Si at 1.62 Å, 1 Be at 1.63 Å, 1 Co at 2.07 Å, 1 Ca at 2.86 Å
O ×4; neighbours 1 Si at 1.62 Å, 1 Be at 1.63 Å, 1 Co at 2.06 Å, 1 Ca at 2.91 Å
O ×4; neighbours 1 Si at 1.63 Å, 1 Be at 1.64 Å, 1 Co at 2.07 Å, 1 Ca at 2.81 Å
O ×4; neighbours 1 Si at 1.63 Å, 1 Be at 1.64 Å, 1 Co at 2.07 Å, 1 Ca at 3.09 Å
O ×4; neighbours 1 Be at 1.62 Å, 1 Si at 1.63 Å, 2 Co at 2.22–2.29 Å
O ×4; neighbours 1 Si at 1.63 Å, 1 Be at 1.66 Å, 1 Co at 2.11 Å, 1 Ca at 2.97 Å
O ×4; neighbours 1 Be at 1.61 Å, 1 Si at 1.62 Å, 2 Ca at 2.40–2.47 Å
O ×4; neighbours 1 Be at 1.61 Å, 1 Si at 1.62 Å, 2 Ca at 2.40–2.50 Å
O ×4; neighbours 1 Be at 1.61 Å, 1 Si at 1.62 Å, 2 Ca at 2.40–2.47 Å
O ×4; neighbours 1 Be at 1.61 Å, 1 Si at 1.63 Å, 2 Co at 2.15–2.29 Å
O ×4; neighbours 1 Be at 1.63 Å, 1 Si at 1.63 Å, 2 Co at 2.10–2.38 Å
Volume 206.0 Å³ per formula unit, formation energy -60.29 eV per formula unit

LiVP2O8
Space group Pmn2_1 (No. 31), 24 atoms in the conventional cell
Cell: a = 5.106 Å, b = 7.865 Å, c = 6.664 Å
Li ×2; neighbours 4 O at 1.71–1.94 Å
V ×2; neighbours 6 O at 1.77–2.00 Å
P ×2; neighbours 4 O at 1.47–1.59 Å
P ×2; neighbours 4 O at 1.46–1.62 Å
O ×4; neighbours 1 P at 1.59 Å, 1 V at 1.79 Å
O ×2; neighbours 1 P at 1.47 Å, 1 Li at 1.79 Å
O ×2; neighbours 1 P at 1.52 Å, 1 V at 1.99 Å
O ×4; neighbours 1 P at 1.54 Å, 1 Li at 1.94 Å, 1 V at 2.00 Å
O ×2; neighbours 1 P at 1.46 Å, 1 Li at 1.71 Å
O ×2; neighbours 1 P at 1.62 Å, 1 V at 1.77 Å
Volume 133.8 Å³ per formula unit, formation energy -27.97 eV per formula unit

RbCrN2
Space group Pbcm (No. 57), 32 atoms in the conventional cell
Cell: a = 8.111 Å, b = 5.738 Å, c = 11.477 Å
Rb ×4; neighbours 12 N at 3.31–3.42 Å
Rb ×4; neighbours 12 N at 3.29–3.44 Å
Cr ×4; neighbours 4 N at 1.76 Å
Cr ×4; neighbours 4 N at 1.75 Å
N ×4; neighbours 2 Cr at 1.75 Å, 6 Rb at 3.29–3.44 Å
N ×8; neighbours 2 Cr at 1.76 Å, 6 Rb at 3.32–3.41 Å
N ×4; neighbours 2 Cr at 1.76 Å, 6 Rb at 3.34–3.39 Å
Volume 66.8 Å³ per formula unit, formation energy -1.34 eV per formula unit

Tm2Au
Space group Pnma (No. 62), 12 atoms in the conventional cell
Cell: a = 6.930 Å, b = 4.815 Å, c = 8.770 Å
Tm ×4; neighbours 4 Au at 2.86–2.97 Å, 10 Tm at 3.39–4.60 Å
Tm ×4; neighbours 5 Au at 2.92–3.50 Å, 10 Tm at 3.39–3.98 Å
Au ×4; neighbours 9 Tm at 2.86–3.50 Å
Volume 73.2 Å³ per formula unit, formation energy -1.94 eV per formula unit

DyOsB4
Space group Pbam (No. 55), 24 atoms in the conventional cell
Cell: a = 5.941 Å, b = 11.497 Å, c = 3.545 Å
Dy ×4; neighbours 14 B at 2.63–2.76 Å, 4 Os at 2.96–3.11 Å, 5 Dy at 3.54–3.77 Å
B ×4; neighbours 3 B at 1.79–1.87 Å, 2 Os at 2.25 Å, 4 Dy at 2.72–2.76 Å
B ×4; neighbours 3 B at 1.73–1.84 Å, 2 Os at 2.33 Å, 4 Dy at 2.73–2.74 Å
B ×4; neighbours 3 B at 1.72–1.74 Å, 4 Os at 2.38 Å, 2 Dy at 2.63 Å
B ×4; neighbours 3 B at 1.74–1.87 Å, 2 Os at 2.32 Å, 4 Dy at 2.70–2.76 Å
Os ×4; neighbours 10 B at 2.25–2.40 Å, 3 Os at 2.71–3.54 Å, 4 Dy at 2.96–3.11 Å
Volume 60.5 Å³ per formula unit, formation energy -3.67 eV per formula unit

MgHf
Space group Pmma (No. 51), 4 atoms in the conventional cell
Cell: a = 5.074 Å, b = 3.100 Å, c = 5.448 Å
Hf ×2; neighbours 8 Mg at 3.10–3.14 Å, 4 Hf at 3.10–3.14 Å
Mg ×2; neighbours 8 Hf at 3.10–3.14 Å, 4 Mg at 3.10–3.14 Å
Volume 42.8 Å³ per formula unit, formation energy 0.38 eV per formula unit